Solid-state reactions, energies at 0 K (calculated, machine-learned potential)

3 Na2Te + 2 K3N → 2 Na3N + 3 K2Te   -67 ± 13 kcal/mol
6 RbCl + Sc2Te3 → 3 Rb2Te + 2 ScCl3   92 ± 12 kcal/mol
MgBr2 + SrF2 → MgF2 + SrBr2   -22 ± 1 kcal/mol